## Relaxed crystal structure (calculated, machine-learned potential, ±3 kJ/mol per atom)

TlBa2Cu3O7
Space group Pmmm (No. 47), 13 atoms in the conventional cell
Cell: a = 3.796 Å, b = 3.867 Å, c = 11.600 Å
Ba ×2 at 0.0000 0.5000 0.6841
Tl ×1 at 0.0000 0.5000 0.0000
Cu ×2 at 0.5000 0.0000 0.8555
Cu ×1 at 0.5000 0.0000 0.5000
O ×1 at 0.5000 0.5000 0.5000
O ×2 at 0.5000 0.5000 0.8774
O ×2 at 0.0000 0.0000 0.8767
O ×2 at 0.5000 0.0000 0.6590
Volume 170.3 Å³ per formula unit, formation energy -1843 kJ/mol

## Relaxed crystal structures (±0.03 eV per atom)

### Ba2Cu3YO6
Space group I-4m2 (No. 119), 24 atoms in the conventional cell
Cell: a = 3.784 Å, c = 29.153 Å
Ba ×4 at 0.0000 0.5000 0.3198; neighbours 8 O at 2.75–2.78 Å
Y ×2 at 0.0000 0.0000 0.5000; neighbours 4 O at 2.15 Å
Cu ×4 at 0.5000 0.0000 0.4031; neighbours 2 O at 1.78–1.81 Å
Cu ×2 at 0.5000 0.0000 0.2500; neighbours 4 O at 1.89 Å
O ×4 at 0.5000 0.0000 0.3421; neighbours 1 Cu at 1.78 Å, 4 Ba at 2.75 Å
O ×4 at 0.5000 0.5000 0.2501; neighbours 2 Cu at 1.89 Å, 4 Ba at 2.78 Å
O ×4 at 0.5000 0.0000 0.4653; neighbours 1 Cu at 1.81 Å, 2 Y at 2.15 Å
Volume 208.8 Å³ per formula unit, formation energy -24.15 eV per formula unit

### Ba3Cu3Y3O10
Space group P1 (No. 1), 38 atoms in the conventional cell
Cell: a = 5.586 Å, b = 8.737 Å, c = 12.728 Å, α = 74.81 °, β = 78.43 °, γ = 75.64 °
Ba ×1 at 0.8595 0.9018 0.3260; neighbours 8 O at 2.69–3.03 Å
Ba ×1 at 0.5532 0.5484 0.3398; neighbours 8 O at 2.70–3.17 Å
Ba ×1 at 0.2592 0.2102 0.3251; neighbours 8 O at 2.70–2.97 Å
Ba ×1 at 0.7673 0.7742 0.6619; neighbours 8 O at 2.67–3.57 Å
Ba ×1 at 0.4191 0.4815 0.6510; neighbours 9 O at 2.59–3.63 Å
Ba ×1 at 0.1517 0.1059 0.6539; neighbours 8 O at 2.59–3.49 Å
Y ×1 at 0.6713 0.6757 0.9860; neighbours 8 O at 2.36–2.71 Å
Y ×1 at 0.3560 0.3050 0.0249; neighbours 7 O at 2.22–2.43 Å
Y ×1 at 0.9686 0.0084 0.0252; neighbours 7 O at 2.23–2.46 Å
Y ×1 at 0.1153 0.6118 0.1564; neighbours 5 O at 2.10–2.20 Å
Y ×1 at 0.5715 0.0550 0.8369; neighbours 5 O at 2.09–2.23 Å
Y ×1 at 0.8813 0.3887 0.8431; neighbours 5 O at 2.09–2.27 Å
Cu ×1 at 0.9934 0.4926 0.4972; neighbours 4 O at 1.88–2.11 Å
Cu ×1 at 0.6971 0.1723 0.5066; neighbours 3 O at 1.82–2.34 Å
Cu ×1 at 0.3046 0.8421 0.4839; neighbours 3 O at 1.81–2.41 Å
Cu ×1 at 0.4421 0.9438 0.1521; neighbours 5 O at 1.97–2.22 Å
Cu ×1 at 0.7959 0.2861 0.1468; neighbours 4 O at 1.96–2.02 Å
Cu ×1 at 0.2112 0.7172 0.8602; neighbours 4 O at 1.86–2.05 Å
O ×1 at 0.7705 0.7952 0.1345; neighbours 1 Cu at 1.98 Å, 3 Y at 2.19–2.59 Å, 2 Ba at 2.99–3.17 Å
O ×1 at 0.4756 0.4409 0.1393; neighbours 1 Cu at 1.96 Å, 3 Y at 2.20–2.71 Å, 2 Ba at 2.95–3.08 Å
O ×1 at 0.1220 0.1230 0.1376; neighbours 2 Cu at 2.02–2.07 Å, 2 Y at 2.32–2.33 Å, 2 Ba at 2.97–3.03 Å
O ×1 at 0.3077 0.8127 0.0824; neighbours 1 Cu at 1.97 Å, 3 Y at 2.19–2.37 Å
O ×1 at 0.9714 0.4637 0.0784; neighbours 1 Cu at 1.96 Å, 3 Y at 2.19–2.39 Å
O ×1 at 0.6220 0.1151 0.1497; neighbours 2 Cu at 1.96–1.99 Å, 2 Y at 2.40 Å, 2 Ba at 2.84 Å
O ×1 at 0.4961 0.5233 0.9026; neighbours 1 Cu at 2.05 Å, 3 Y at 2.27–2.38 Å, 2 Ba at 3.44–3.57 Å
O ×1 at 0.2074 0.1999 0.8968; neighbours 4 Y at 2.22–2.46 Å, 2 Ba at 3.49–3.63 Å
O ×1 at 0.9008 0.8806 0.9022; neighbours 1 Cu at 2.03 Å, 3 Y at 2.23–2.36 Å, 1 Ba at 3.49 Å
O ×1 at 0.9884 0.6007 0.8437; neighbours 1 Cu at 1.86 Å, 2 Y at 2.09–2.37 Å, 2 Ba at 2.75–3.26 Å
O ×1 at 0.6953 0.1918 0.9265; neighbours 4 Y at 2.16–2.23 Å
O ×1 at 0.4440 0.8463 0.8445; neighbours 1 Cu at 1.87 Å, 2 Y at 2.09–2.38 Å, 2 Ba at 2.75–3.25 Å
O ×1 at 0.0551 0.5477 0.3293; neighbours 1 Cu at 2.04 Å, 1 Y at 2.10 Å, 4 Ba at 2.78–3.01 Å
O ×1 at 0.7692 0.2048 0.3572; neighbours 1 Cu at 1.82 Å, 4 Ba at 2.69–2.95 Å
O ×1 at 0.3462 0.8810 0.3342; neighbours 2 Cu at 1.82–2.22 Å, 4 Ba at 2.70–2.90 Å
O ×1 at 0.9166 0.4265 0.6700; neighbours 1 Cu at 2.11 Å, 1 Y at 2.12 Å, 4 Ba at 2.75–2.92 Å
O ×1 at 0.6535 0.1191 0.6611; neighbours 1 Cu at 1.88 Å, 1 Y at 2.14 Å, 4 Ba at 2.74–3.09 Å
O ×1 at 0.2392 0.8095 0.6327; neighbours 1 Cu at 1.81 Å, 4 Ba at 2.59–2.98 Å
O ×1 at 0.3073 0.3489 0.5032; neighbours 2 Cu at 1.89–2.34 Å, 4 Ba at 2.66–2.92 Å
O ×1 at 0.6936 0.6486 0.4976; neighbours 2 Cu at 1.88–2.41 Å, 4 Ba at 2.59–2.86 Å
Volume 287.3 Å³ per formula unit, formation energy -50.31 eV per formula unit